# Relaxed crystal structures (computed, from a machine-learned potential, ±0.03 eV/atom)

### CrTe
Space group Fm-3m (No. 225), 8 atoms in the conventional cell
Cell: a = 5.667 Å
Cr ×4; neighbours 6 Te at 2.83 Å
Te ×4; neighbours 6 Cr at 2.83 Å
Volume 45.5 Å³ per formula unit, formation energy -0.192 eV/atom

### Cr3Te4
Space group P-3m1 (No. 164), 7 atoms in the conventional cell
Cell: a = 3.957 Å, c = 12.384 Å
Cr ×1; neighbours 6 Te at 2.80 Å, 2 Cr at 3.25 Å
Cr ×2; neighbours 6 Te at 2.70–2.81 Å, 1 Cr at 3.25 Å
Te ×2; neighbours 3 Cr at 2.70 Å
Te ×2; neighbours 6 Cr at 2.80–2.81 Å
Volume 167.9 Å³ per formula unit, formation energy -0.292 eV/atom

### TiCr3Te4
Space group C2/m (No. 12), 16 atoms in the conventional cell
Cell: a = 14.450 Å, b = 4.019 Å, c = 7.067 Å, β = 119.24 °
Ti ×2; neighbours 6 Te at 2.83 Å, 2 Cr at 3.13 Å
Cr ×2; neighbours 6 Te at 2.81–2.84 Å, 2 Cr at 3.17 Å
Cr ×4; neighbours 6 Te at 2.79–2.85 Å, 1 Ti at 3.13 Å, 1 Cr at 3.17 Å
Te ×4; neighbours 5 Cr at 2.79–2.81 Å, 1 Ti at 2.83 Å
Te ×4; neighbours 4 Cr at 2.81–2.85 Å, 2 Ti at 2.83 Å
Volume 179.1 Å³ per formula unit, formation energy -0.341 eV/atom